## Crystal structure (calculated, ±0.05 eV/atom)

YbAuIn2
Space group Cmcm (No. 63), 16 atoms in the conventional cell
Cell: a = 4.511 Å, b = 10.673 Å, c = 7.502 Å
Yb ×4 at 0.5000 0.4246 0.7500; neighbours 5 Au at 3.06–4.02 Å, 10 In at 3.25–3.52 Å, 4 Yb at 4.08–4.51 Å
In ×8 at 0.0000 0.3651 0.0505; neighbours 3 Au at 2.79–2.83 Å, 4 In at 2.98–3.42 Å, 5 Yb at 3.25–3.52 Å
Au ×4 at 0.5000 0.2888 0.2500; neighbours 6 In at 2.79–2.83 Å, 5 Yb at 3.06–4.02 Å
Volume 90.3 Å³ per formula unit, formation energy -0.610 eV/atom


## Crystal structure (±0.05 eV per atom)

### Zr2Au2In
Space group P4_2/mnm (No. 136), 20 atoms in the conventional cell
Cell: a = 7.499 Å, c = 7.036 Å
Zr ×4 at 0.1480 0.1480 0.0000; neighbours 6 Au at 2.77–2.94 Å, 7 Zr at 3.14–4.27 Å, 4 In at 3.36 Å
Zr ×4 at 0.6955 0.3045 0.0000; neighbours 6 Au at 2.78–2.88 Å, 4 In at 3.23 Å, 7 Zr at 3.55–4.27 Å
In ×4 at 0.5000 0.0000 0.2500; neighbours 4 Au at 2.96 Å, 8 Zr at 3.23–3.36 Å, 2 In at 3.52 Å
Au ×8 at 0.3710 0.3710 0.2057; neighbours 2 Au at 2.74–2.89 Å, 6 Zr at 2.77–2.94 Å, 2 In at 2.96 Å
Volume 98.9 Å³ per formula unit, formation energy -3.00 eV per formula unit